## Mixtures of solids and their lowest-energy products at 0 K (computed, from a machine-learned potential)

B2O3 + Hg: no products of lower energy found
PCl5 + Pa ⟶ P + PaCl5   -7.78 ± 0.14 eV
2 AuF3 + BaF2 ⟶ BaAu2F8   -1.42 ± 0.08 eV
Ce2Se3 + Pm2Se3: no products of lower energy found
TiTe2 + Na2Te: no products of lower energy found
BaO + Mg ⟶ Ba + MgO   -0.53 ± 0.06 eV

---

BF3 + Ru: no products of lower energy found
AsI3 + Tm ⟶ As + TmI3   -500 ± 10 kJ/mol
XeF4 + ReF7: no products of lower energy found

---

5 Nd2Te3 + 10 Y -> 10 NdTe + Y8Te3 + 2 YTe
Formation energies (kJ/mol): Nd2Te3 -831.3; Y 0.0; NdTe -326.5; Y8Te3 -935.5; YTe -296.4.
ΔE = 10×(-326.5) + 1×(-935.5) + 2×(-296.4) − 5×(-831.3) − 10×(0.0) ≈ -637 ± 130 kJ/mol

PrF3 + RhF3: no products of lower energy found

2 P2O5 + 4 PuO2 -> O2 + 4 PuPO4
Formation energies (kJ/mol): P2O5 -1521.9; PuO2 -1044.1; O2 0.0; PuPO4 -1868.3.
ΔE = 1×(0.0) + 4×(-1868.3) − 2×(-1521.9) − 4×(-1044.1) ≈ -253 ± 50 kJ/mol

6 PCl5 + 10 Ru -> 3 PCl3 + 7 RuCl3 + 3 RuP
Formation energies (kJ/mol): PCl5 -437.4; Ru 0.0; PCl3 -319.3; RuCl3 -256.9; RuP -111.0.
ΔE = 3×(-319.3) + 7×(-256.9) + 3×(-111.0) − 6×(-437.4) − 10×(0.0) ≈ -465 ± 80 kJ/mol

3 P2S5 + 10 Rh -> 3 S + 2 Rh2S3 + 6 RhPS
Formation energies (kJ/mol): P2S5 -135; Rh 0; S 0; Rh2S3 -281; RhPS -241.
ΔE = 3×(0) + 2×(-281) + 6×(-241) − 3×(-135) − 10×(0) = -1603 ± 100 kJ/mol

DyBr3 + Mn: no products of lower energy found

CeN + HoN: no products of lower energy found

Eu2O3 + Cu: no products of lower energy found

BeSe + In: no products of lower energy found

WCl6 + 2 Eu -> 2 EuCl2 + WCl2
Formation energies (kJ/mol): WCl6 -613.0; Eu 0.0; EuCl2 -825.5; WCl2 -243.7.
ΔE = 2×(-825.5) + 1×(-243.7) − 1×(-613.0) − 2×(0.0) ≈ -1282 ± 17 kJ/mol